Crystal structures (computed, from a machine-learned potential, ±1.2 kcal/mol per atom)

CaCuUP2O14
Space group P2_1/c (No. 14), 76 atoms in the conventional cell
Cell: a = 12.743 Å, b = 6.949 Å, c = 12.514 Å, β = 100.21 °
Ca ×4 at 0.3337 0.5072 0.7665
U ×4 at 0.1894 0.0100 0.7813
Cu ×2 at 0.5000 0.0000 0.0000
Cu ×2 at 0.0000 0.0000 0.5000
P ×4 at 0.4291 0.0066 0.7601
P ×4 at 0.9032 0.9977 0.7064
O ×4 at 0.3554 0.8362 0.7743
O ×4 at 0.6459 0.6780 0.7355
O ×4 at 0.5250 0.0118 0.8609
O ×4 at 0.4855 0.9984 0.6655
O ×4 at 0.8349 0.1805 0.6955
O ×4 at 0.0113 0.0282 0.7773
O ×4 at 0.8363 0.8437 0.7509
O ×4 at 0.9125 0.9204 0.5915
O ×4 at 0.5385 0.2417 0.0151
O ×4 at 0.2721 0.6886 0.5787
O ×4 at 0.9827 0.2448 0.5291
O ×4 at 0.1585 0.9740 0.6374
O ×4 at 0.3127 0.4194 0.9751
O ×4 at 0.2268 0.0456 0.9245
Volume 272.7 Å³ per formula unit, formation energy −710 kcal/mol

ZnCrO4
Space group P2_1/c (No. 14), 24 atoms in the conventional cell
Cell: a = 5.345 Å, b = 8.228 Å, c = 7.959 Å, β = 124.62 °
Zn ×4 at 0.6587 0.9458 0.3873
Cr ×4 at 0.1515 0.6849 0.3805
O ×4 at 0.6801 0.4373 0.4250
O ×4 at 0.3633 0.8551 0.4414
O ×4 at 0.9047 0.0920 0.3270
O ×4 at 0.8215 0.7352 0.3280
Volume 72.0 Å³ per formula unit, formation energy −233 kcal/mol

Li3V2H4O2F10
Space group Pc (No. 7), 42 atoms in the conventional cell
Cell: a = 8.426 Å, b = 5.350 Å, c = 12.300 Å, β = 131.75 °
Li ×2 at 0.7215 0.8458 0.5414
Li ×2 at 0.2674 0.4622 0.9434
Li ×2 at 0.8152 0.3411 0.5145
V ×2 at 0.2732 0.0429 0.2747
V ×2 at 0.7586 0.4137 0.7729
H ×2 at 0.5161 0.0333 0.6344
H ×2 at 0.1155 0.3283 0.0609
H ×2 at 0.7442 0.0663 0.2645
H ×2 at 0.3140 0.5419 0.6952
O ×2 at 0.6637 0.0550 0.6813
O ×2 at 0.1882 0.3683 0.1632
F ×2 at 0.8560 0.7294 0.8786
F ×2 at 0.5574 0.1453 0.4053
F ×2 at 0.3683 0.7559 0.3855
F ×2 at 0.3019 0.9222 0.1565
F ×2 at 0.2376 0.7913 0.8839
F ×2 at 0.0452 0.2988 0.9052
F ×2 at 0.9868 0.0516 0.6477
F ×2 at 0.7904 0.5268 0.6408
F ×2 at 0.7362 0.6759 0.4121
F ×2 at 0.4729 0.4751 0.1416
Volume 206.8 Å³ per formula unit, formation energy −1232 kcal/mol

MgFe6O10F2
Space group P1 (No. 1), 19 atoms in the conventional cell
Cell: a = 5.581 Å, b = 5.760 Å, c = 7.395 Å, α = 109.24 °, β = 98.53 °, γ = 109.96 °
Mg ×1 at 0.0121 0.9909 0.5123
Fe ×1 at 0.6468 0.5217 0.1749
Fe ×1 at 0.3791 0.9963 0.3113
Fe ×1 at 0.6148 0.0089 0.6736
Fe ×1 at 0.3100 0.5447 0.8568
Fe ×1 at 0.0225 0.4450 0.4505
Fe ×1 at 0.0035 0.9949 0.0120
O ×1 at 0.0182 0.6744 0.3087
O ×1 at 0.3536 0.6844 0.6666
O ×1 at 0.2329 0.8213 0.0281
O ×1 at 0.6066 0.8307 0.3818
O ×1 at 0.4005 0.1554 0.5996
O ×1 at 0.0887 0.1580 0.2957
O ×1 at 0.9715 0.3155 0.6744
O ×1 at 0.6404 0.3202 0.3213
O ×1 at 0.2993 0.3340 0.0104
O ×1 at 0.6757 0.6834 0.9926
F ×1 at 0.9054 0.8504 0.7110
F ×1 at 0.7590 0.1740 0.9629
Volume 201.7 Å³ per formula unit, formation energy −774 kcal/mol

PrCl3O7
Space group P-1 (No. 2), 22 atoms in the conventional cell
Cell: a = 7.329 Å, b = 7.478 Å, c = 7.917 Å, α = 79.60 °, β = 64.11 °, γ = 82.55 °
Pr ×2 at 0.3210 0.8953 0.3797
Cl ×2 at 0.0443 0.3017 0.6218
Cl ×2 at 0.2985 0.2094 0.0925
Cl ×2 at 0.4263 0.6540 0.7059
O ×2 at 0.0172 0.5612 0.0301
O ×2 at 0.5832 0.8231 0.1301
O ×2 at 0.1896 0.6871 0.2538
O ×2 at 0.2965 0.6126 0.6062
O ×2 at 0.0650 0.9647 0.9349
O ×2 at 0.0661 0.1471 0.4971
O ×2 at 0.5055 0.1459 0.3975
Volume 191.7 Å³ per formula unit, formation energy −182 kcal/mol

In4SnS8
Space group R3m (No. 160), 39 atoms in the conventional cell
Cell: a = 7.496 Å, c = 18.350 Å
In ×9 at 0.6407 0.8203 0.8305
In ×3 at 0.3333 0.6667 0.2964
Sn ×3 at 0.3333 0.6667 0.6760
S ×9 at 0.1635 0.3269 0.0799
S ×3 at 0.3333 0.6667 0.9146
S ×3 at 0.3333 0.6667 0.4297
S ×9 at 0.5125 0.4875 0.2480
Volume 297.7 Å³ per formula unit, formation energy −202 kcal/mol

LiAgF3
Space group C2/c (No. 15), 40 atoms in the conventional cell
Cell: a = 9.497 Å, b = 9.091 Å, c = 5.903 Å, β = 95.51 °
Li ×8 at 0.8212 0.0882 0.1889
Ag ×4 at 0.5000 0.2813 0.2500
Ag ×4 at 0.5000 0.0870 0.7500
F ×8 at 0.8702 0.0676 0.8858
F ×8 at 0.6236 0.2486 0.6397
F ×8 at 0.6206 0.0955 0.1503
Volume 63.4 Å³ per formula unit, formation energy −219 kcal/mol

Sr3Er
Space group P6_3/mmc (No. 194), 8 atoms in the conventional cell
Cell: a = 8.107 Å, c = 6.580 Å
Sr ×6 at 0.3428 0.1714 0.7500
Er ×2 at 0.6667 0.3333 0.2500
Volume 187.3 Å³ per formula unit, formation energy 22 kcal/mol